# Relaxed crystal structures (computed, from a machine-learned potential, ±5 kJ/mol per atom)

V6O5F19
Space group P1 (No. 1), 30 atoms in the conventional cell
Cell: a = 5.695 Å, b = 5.712 Å, c = 12.162 Å, α = 76.47 °, β = 88.54 °, γ = 83.65 °
V ×1 at 0.9025 0.9766 0.0008
V ×1 at 0.5545 0.8832 0.3343
V ×1 at 0.0613 0.7225 0.6648
V ×1 at 0.4092 0.4627 0.0006
V ×1 at 0.0555 0.3835 0.3344
V ×1 at 0.5450 0.2070 0.6651
O ×1 at 0.6936 0.1865 0.0012
O ×1 at 0.7386 0.0675 0.3334
O ×1 at 0.2201 0.2825 0.0007
O ×1 at 0.2481 0.9055 0.6643
O ×1 at 0.2415 0.5652 0.3348
F ×1 at 0.7507 0.4131 0.6664
F ×1 at 0.2746 0.4396 0.6670
F ×1 at 0.0068 0.9346 0.1372
F ×1 at 0.4976 0.7549 0.4751
F ×1 at 0.0016 0.6007 0.8060
F ×1 at 0.4991 0.8887 0.1938
F ×1 at 0.0036 0.7323 0.5240
F ×1 at 0.5047 0.5480 0.8614
F ×1 at 0.7829 0.9413 0.6633
F ×1 at 0.7522 0.7300 0.0003
F ×1 at 0.2684 0.0966 0.3330
F ×1 at 0.5028 0.4111 0.1404
F ×1 at 0.9968 0.2525 0.4748
F ×1 at 0.4940 0.0778 0.8047
F ×1 at 0.9959 0.3993 0.1934
F ×1 at 0.4904 0.2257 0.5249
F ×1 at 0.0056 0.0727 0.8646
F ×1 at 0.7711 0.5978 0.3354
F ×1 at 0.2311 0.7407 0.0002
Volume 382.3 Å³ per formula unit, formation energy -7707 kJ/mol

Tm2SeO2
Space group I4/mmm (No. 139), 10 atoms in the conventional cell
Cell: a = 3.755 Å, c = 11.797 Å
Tm ×4 at 0.0000 0.0000 0.6554
Se ×2 at 0.5000 0.5000 0.5000
O ×4 at 0.0000 0.5000 0.7500
Volume 83.2 Å³ per formula unit, formation energy -1628 kJ/mol
Same arrangement of atoms: U2TeN2, Ce2TeO2

Li2Mn3P4O14
Space group P2_1/c (No. 14), 46 atoms in the conventional cell
Cell: a = 7.349 Å, b = 7.821 Å, c = 9.784 Å, β = 110.38 °
Li ×4 at 0.2926 0.5747 0.8475
Mn ×2 at 0.0000 0.0000 0.5000
Mn ×4 at 0.1970 0.6250 0.5202
P ×4 at 0.8808 0.7956 0.1941
P ×4 at 0.5990 0.0562 0.2179
O ×4 at 0.9953 0.2940 0.1442
O ×4 at 0.9684 0.9164 0.1114
O ×4 at 0.8403 0.6236 0.1220
O ×4 at 0.6785 0.8737 0.1871
O ×4 at 0.3788 0.8203 0.8943
O ×4 at 0.2775 0.8872 0.6278
O ×4 at 0.3921 0.4879 0.7010
Volume 263.6 Å³ per formula unit, formation energy -5658 kJ/mol

Hf4CN3
Space group R-3m (No. 166), 24 atoms in the conventional cell
Cell: a = 3.217 Å, c = 31.488 Å
Hf ×6 at 0.3333 0.6667 0.7924
Hf ×6 at 0.6667 0.3333 0.9588
C ×3 at 0.0000 0.0000 0.0000
N ×6 at 0.0000 0.0000 0.7515
N ×3 at 0.6667 0.3333 0.8333
Volume 94.0 Å³ per formula unit, formation energy -1313 kJ/mol
Same arrangement of atoms: Y4GeS3, CdPb3Se4, YbSm3S4, Sr4Se3S